## Relaxed crystal structures (calculated, machine-learned potential, ±3 kJ/mol per atom)

### SnI4
Space group P-43m (No. 215), 5 atoms in the conventional cell
Cell: a = 6.046 Å
Sn ×1 at 0.5000 0.5000 0.5000
I ×4 at 0.7546 0.2454 0.2454
Volume 221.0 Å³ per formula unit, formation energy −192 kJ/mol

### ZrI4
Space group P2/c (No. 13), 30 atoms in the conventional cell
Cell: a = 8.289 Å, b = 8.269 Å, c = 17.683 Å, β = 103.34 °
Zr ×4 at 0.6995 0.1233 0.5833
Zr ×2 at 0.5000 0.4021 0.7500
I ×4 at 0.0836 0.8779 0.9105
I ×4 at 0.7507 0.3873 0.2556
I ×4 at 0.4291 0.8776 0.5818
I ×4 at 0.0956 0.6264 0.4224
I ×4 at 0.7363 0.8746 0.2484
I ×4 at 0.4200 0.3557 0.5849
Volume 196.5 Å³ per formula unit, formation energy −498 kJ/mol

### Yb4MnS7
Space group Cm (No. 8), 24 atoms in the conventional cell
Cell: a = 12.362 Å, b = 3.724 Å, c = 11.267 Å, β = 104.95 °
Yb ×2 at 0.3055 0.0000 0.2009
Yb ×2 at 0.1934 0.5000 0.8018
Yb ×2 at 0.4994 0.5000 0.0045
Yb ×2 at 0.3865 0.5000 0.5693
Mn ×2 at 0.1152 0.0000 0.4217
S ×2 at 0.2584 0.0000 0.6424
S ×2 at 0.2361 0.5000 0.3526
S ×2 at 0.1597 0.5000 0.0503
S ×2 at 0.3397 0.0000 0.9485
S ×2 at 0.4629 0.5000 0.2218
S ×2 at 0.0375 0.0000 0.7853
S ×2 at 0.0057 0.5000 0.5010
Volume 250.6 Å³ per formula unit, formation energy −2216 kJ/mol

## Relaxed crystal structures (±5 kJ/mol per atom)

MnRhGe
Space group P-62m (No. 189), 9 atoms in the conventional cell
Cell: a = 6.498 Å, c = 3.609 Å
Mn ×3 at 0.4076 0.4076 0.5000
Ge ×2 at 0.6667 0.3333 0.0000
Ge ×1 at 0.0000 0.0000 0.5000
Rh ×3 at 0.7432 0.7432 0.0000
Volume 44.0 Å³ per formula unit, formation energy -142 kJ/mol
Same arrangement of atoms: MnPdGe, TmNiAl, ErPdAl, URuSb

Mg6WB
Space group Pm (No. 6), 8 atoms in the conventional cell
Cell: a = 7.296 Å, b = 3.189 Å, c = 7.357 Å, β = 115.50 °
Mg ×1 at 0.7408 0.5000 0.5482
Mg ×1 at 0.9030 0.5000 0.2339
Mg ×1 at 0.2266 0.5000 0.6756
Mg ×1 at 0.0702 0.0000 0.9356
Mg ×1 at 0.3362 0.0000 0.3708
Mg ×1 at 0.6140 0.0000 0.8669
B ×1 at 0.6487 0.0000 0.2597
W ×1 at 0.4604 0.5000 0.1094
Volume 154.5 Å³ per formula unit, formation energy 163 kJ/mol

Rb2HgSbF6
Space group Fm-3m (No. 225), 40 atoms in the conventional cell
Cell: a = 9.496 Å
Rb ×8 at 0.7500 0.2500 0.7500
Hg ×4 at 0.5000 0.5000 0.0000
Sb ×4 at 0.5000 0.0000 0.0000
F ×24 at 0.2160 0.5000 0.0000
Volume 214.0 Å³ per formula unit, formation energy -2131 kJ/mol
Same arrangement of atoms: Rb2HgTiF6